KHS polymorphs (calculated, ±1.9 kJ/mol)

A) R3m, 67.1 Å³ per formula unit, energy above the lowest 0.7 kJ/mol
   K: 6 S at 3.24–3.27 Å
   H: 1 S at 1.34 Å
   S: 1 H at 1.34 Å, 6 K at 3.24–3.27 Å
B) P2_1/m, 67.2 Å³ per formula unit, energy above the lowest 0.0 kJ/mol
   K: 6 S at 3.21–3.31 Å
   H: 1 S at 1.34 Å
   S: 1 H at 1.34 Å, 6 K at 3.21–3.31 Å


Crystal structures (±0.05 eV/atom)

### K2NaFe7Nb2H4Si8O31
Space group P1 (No. 1), 55 atoms in the conventional cell
Cell: a = 5.373 Å, b = 11.609 Å, c = 11.770 Å, α = 113.10 °, β = 101.28 °, γ = 95.41 °
K ×1 at 0.5576 0.4918 0.7626; neighbours 8 O at 2.75–3.39 Å
K ×1 at 0.4405 0.5047 0.2351; neighbours 8 O at 2.74–3.40 Å
Na ×1 at 0.0007 0.4990 0.4991; neighbours 10 O at 2.33–3.01 Å
Nb ×1 at 0.5716 0.6829 0.5815; neighbours 6 O at 1.87–2.03 Å
Nb ×1 at 0.4270 0.3116 0.4161; neighbours 6 O at 1.98–2.07 Å
Fe ×1 at 0.4999 0.0010 0.0010; neighbours 6 O at 2.07–2.14 Å
Fe ×1 at 0.9183 0.9859 0.8510; neighbours 6 O at 2.09–2.19 Å
Fe ×1 at 0.0819 0.0148 0.1499; neighbours 6 O at 2.10–2.20 Å
Fe ×1 at 0.3580 0.9800 0.7061; neighbours 6 O at 2.05–2.22 Å
Fe ×1 at 0.6437 0.0195 0.2940; neighbours 6 O at 2.04–2.22 Å
Fe ×1 at 0.7757 0.9842 0.5670; neighbours 6 O at 2.08–2.25 Å
Fe ×1 at 0.2259 0.0158 0.4327; neighbours 6 O at 2.09–2.26 Å
Si ×1 at 0.6832 0.2453 0.9510; neighbours 4 O at 1.60–1.64 Å
Si ×1 at 0.3158 0.7542 0.0487; neighbours 4 O at 1.60–1.64 Å
Si ×1 at 0.1303 0.2409 0.8222; neighbours 4 O at 1.61–1.64 Å
Si ×1 at 0.8692 0.7583 0.1773; neighbours 4 O at 1.61–1.64 Å
Si ×1 at 0.9685 0.2582 0.5669; neighbours 4 O at 1.60–1.64 Å
Si ×1 at 0.0340 0.7431 0.4338; neighbours 4 O at 1.61–1.64 Å
Si ×1 at 0.8460 0.2661 0.2225; neighbours 4 O at 1.60–1.65 Å
Si ×1 at 0.1534 0.7358 0.7780; neighbours 4 O at 1.61–1.65 Å
H ×1 at 0.2359 0.1891 0.0847; neighbours 1 O at 0.96 Å
H ×1 at 0.7602 0.8120 0.9169; neighbours 1 O at 0.96 Å
H ×1 at 0.5448 0.1819 0.6480; neighbours 1 O at 0.96 Å
H ×1 at 0.4584 0.8171 0.3515; neighbours 1 O at 0.96 Å
O ×1 at 0.3531 0.1177 0.3319; neighbours 1 Nb at 2.03 Å, 3 Fe at 2.04–2.14 Å
O ×1 at 0.6421 0.8761 0.6649; neighbours 1 Nb at 2.03 Å, 3 Fe at 2.05–2.19 Å
O ×1 at 0.7755 0.1139 0.1792; neighbours 1 Si at 1.62 Å, 3 Fe at 2.10–2.22 Å
O ×1 at 0.2242 0.8878 0.8221; neighbours 1 Si at 1.61 Å, 3 Fe at 2.09–2.22 Å
O ×1 at 0.1987 0.0982 0.0353; neighbours 1 H at 0.96 Å, 3 Fe at 2.07–2.19 Å
O ×1 at 0.8008 0.9030 0.9652; neighbours 1 H at 0.96 Å, 3 Fe at 2.08–2.20 Å
O ×1 at 0.6250 0.0927 0.8906; neighbours 1 Si at 1.60 Å, 3 Fe at 2.11–2.16 Å
O ×1 at 0.3750 0.9066 0.1087; neighbours 1 Si at 1.60 Å, 3 Fe at 2.12–2.17 Å
O ×1 at 0.0694 0.0875 0.7562; neighbours 1 Si at 1.61 Å, 3 Fe at 2.11–2.25 Å
O ×1 at 0.9284 0.9114 0.2433; neighbours 1 Si at 1.61 Å, 3 Fe at 2.10–2.26 Å
O ×1 at 0.4905 0.0910 0.6146; neighbours 1 H at 0.96 Å, 3 Fe at 2.08–2.13 Å
O ×1 at 0.5123 0.9080 0.3859; neighbours 1 H at 0.96 Å, 3 Fe at 2.10–2.14 Å
O ×1 at 0.9206 0.1058 0.4833; neighbours 1 Si at 1.62 Å, 3 Fe at 2.09–2.20 Å
O ×1 at 0.0815 0.8952 0.5167; neighbours 1 Si at 1.61 Å, 3 Fe at 2.08–2.20 Å
O ×1 at 0.6916 0.3372 0.3274; neighbours 1 Si at 1.62 Å, 1 Nb at 1.99 Å, 1 Na at 2.34 Å, 1 K at 2.89 Å
O ×1 at 0.3049 0.6643 0.6728; neighbours 1 Si at 1.61 Å, 1 Nb at 2.00 Å, 1 Na at 2.36 Å, 1 K at 2.93 Å
O ×1 at 0.1498 0.3229 0.2733; neighbours 1 Si at 1.60 Å, 1 Nb at 2.07 Å, 1 K at 2.74 Å, 1 Na at 2.96 Å
O ×1 at 0.8466 0.6814 0.7258; neighbours 1 Si at 1.61 Å, 1 Nb at 2.03 Å, 1 K at 2.80 Å, 1 Na at 3.01 Å
O ×1 at 0.7420 0.3068 0.1047; neighbours 2 Si at 1.61–1.65 Å, 1 K at 3.03 Å
O ×1 at 0.2523 0.6930 0.8945; neighbours 2 Si at 1.62–1.65 Å, 1 K at 3.07 Å
O ×1 at 0.9297 0.2971 0.9097; neighbours 2 Si at 1.64 Å
O ×1 at 0.0692 0.7021 0.0896; neighbours 2 Si at 1.64 Å
O ×1 at 0.4290 0.2997 0.9074; neighbours 2 Si at 1.63 Å, 1 K at 3.39 Å
O ×1 at 0.5699 0.6991 0.0922; neighbours 2 Si at 1.64 Å, 1 K at 3.40 Å
O ×1 at 0.1080 0.2995 0.7180; neighbours 2 Si at 1.61–1.64 Å, 1 K at 2.94 Å
O ×1 at 0.8976 0.6998 0.2822; neighbours 2 Si at 1.62–1.64 Å, 1 K at 2.98 Å
O ×1 at 0.1739 0.3293 0.5204; neighbours 1 Si at 1.62 Å, 1 Nb at 1.98 Å, 1 Na at 2.33 Å, 1 K at 2.95 Å
O ×1 at 0.8305 0.6720 0.4804; neighbours 1 Si at 1.61 Å, 1 Nb at 1.98 Å, 1 Na at 2.35 Å, 1 K at 2.99 Å
O ×1 at 0.7094 0.3158 0.5653; neighbours 1 Si at 1.60 Å, 1 Nb at 2.07 Å, 1 K at 2.75 Å, 1 Na at 2.95 Å
O ×1 at 0.2966 0.6870 0.4386; neighbours 1 Si at 1.61 Å, 1 Nb at 2.03 Å, 1 K at 2.81 Å, 1 Na at 2.97 Å
O ×1 at 0.5017 0.5049 0.5022; neighbours 2 Nb at 1.87–2.03 Å, 2 Na at 2.68–2.70 Å, 2 K at 3.09 Å
Volume 650.2 Å³ per formula unit, formation energy -2.431 eV/atom

### K2NaFe7Ti2H4Si8O31
Space group P1 (No. 1), 55 atoms in the conventional cell
Cell: a = 5.332 Å, b = 11.508 Å, c = 11.690 Å, α = 64.95 °, β = 78.10 °, γ = 85.74 °
K ×1 at 0.4420 0.0027 0.2576; neighbours 8 O at 2.73–3.53 Å
K ×1 at 0.5569 0.9978 0.7411; neighbours 8 O at 2.72–3.51 Å
Na ×1 at 0.0016 0.0028 0.9983; neighbours 10 O at 2.32–3.03 Å
Ti ×1 at 0.4956 0.8345 0.0724; neighbours 6 O at 1.73–2.35 Å
Ti ×1 at 0.5074 0.1960 0.9141; neighbours 6 O at 1.89–2.04 Å
Fe ×1 at 0.5701 0.5196 0.3455; neighbours 6 O at 2.08–2.25 Å
Fe ×1 at 0.4267 0.4835 0.6483; neighbours 6 O at 2.08–2.18 Å
Fe ×1 at 0.1565 0.5204 0.2059; neighbours 6 O at 2.02–2.21 Å
Fe ×1 at 0.8446 0.4799 0.7975; neighbours 6 O at 2.04–2.21 Å
Fe ×1 at 0.7037 0.5143 0.0741; neighbours 6 O at 1.92–2.16 Å
Fe ×1 at 0.2861 0.4891 0.9312; neighbours 6 O at 2.09–2.20 Å
Fe ×1 at 0.9991 0.5002 0.4992; neighbours 6 O at 2.08–2.17 Å
Si ×1 at 0.8060 0.2521 0.3246; neighbours 4 O at 1.61–1.63 Å
Si ×1 at 0.1935 0.7430 0.6765; neighbours 4 O at 1.61–1.63 Å
Si ×1 at 0.0700 0.2343 0.7291; neighbours 4 O at 1.60–1.65 Å
Si ×1 at 0.9356 0.7656 0.2699; neighbours 4 O at 1.59–1.66 Å
Si ×1 at 0.9447 0.2380 0.0676; neighbours 4 O at 1.60–1.65 Å
Si ×1 at 0.0479 0.7629 0.9345; neighbours 4 O at 1.59–1.65 Å
Si ×1 at 0.2451 0.2523 0.4552; neighbours 4 O at 1.60–1.64 Å
Si ×1 at 0.7530 0.7455 0.5457; neighbours 4 O at 1.61–1.64 Å
H ×1 at 0.3334 0.6904 0.4129; neighbours 1 O at 0.96 Å
H ×1 at 0.6647 0.3109 0.5805; neighbours 1 O at 0.96 Å
H ×1 at 0.3963 0.3137 0.1376; neighbours 1 O at 0.96 Å
H ×1 at 0.6166 0.6849 0.8646; neighbours 1 O at 0.97 Å
O ×1 at 0.8264 0.1904 0.2226; neighbours 2 Si at 1.61–1.65 Å, 1 K at 2.93 Å
O ×1 at 0.1750 0.7998 0.7820; neighbours 2 Si at 1.61–1.65 Å, 1 K at 2.99 Å
O ×1 at 0.2368 0.4056 0.3930; neighbours 1 Si at 1.60 Å, 3 Fe at 2.12–2.15 Å
O ×1 at 0.7573 0.5915 0.6099; neighbours 1 Si at 1.61 Å, 3 Fe at 2.09–2.17 Å
O ×1 at 0.4985 0.6094 0.1592; neighbours 3 Fe at 1.92–2.08 Å, 1 Ti at 2.35 Å
O ×1 at 0.5165 0.3776 0.8392; neighbours 1 Ti at 1.89 Å, 3 Fe at 2.04–2.18 Å
O ×1 at 0.0840 0.3889 0.6812; neighbours 1 Si at 1.63 Å, 3 Fe at 2.08–2.21 Å
O ×1 at 0.9163 0.6108 0.3172; neighbours 1 Si at 1.63 Å, 3 Fe at 2.09–2.16 Å
O ×1 at 0.0360 0.1966 0.4056; neighbours 2 Si at 1.63 Å
O ×1 at 0.9605 0.7999 0.5975; neighbours 2 Si at 1.63 Å
O ×1 at 0.3387 0.5990 0.4622; neighbours 1 H at 0.96 Å, 3 Fe at 2.08–2.14 Å
O ×1 at 0.6586 0.4024 0.5332; neighbours 1 H at 0.96 Å, 3 Fe at 2.09–2.16 Å
O ×1 at 0.7601 0.1721 0.0199; neighbours 1 Si at 1.60 Å, 1 Ti at 1.94 Å, 1 Na at 2.33 Å, 1 K at 2.89 Å
O ×1 at 0.2341 0.8289 0.9799; neighbours 1 Si at 1.59 Å, 1 Ti at 1.95 Å, 1 Na at 2.34 Å, 1 K at 2.91 Å
O ×1 at 0.2343 0.1885 0.0584; neighbours 1 Si at 1.60 Å, 1 Ti at 1.96 Å, 1 K at 2.78 Å, 1 Na at 2.94 Å
O ×1 at 0.7622 0.8164 0.9360; neighbours 1 Si at 1.60 Å, 1 Ti at 1.98 Å, 1 K at 2.72 Å, 1 Na at 2.98 Å
O ×1 at 0.0433 0.6062 0.0173; neighbours 1 Si at 1.65 Å, 3 Fe at 2.01–2.20 Å
O ×1 at 0.9311 0.3941 0.9932; neighbours 1 Si at 1.63 Å, 3 Fe at 2.09–2.21 Å
O ×1 at 0.2286 0.8143 0.2233; neighbours 1 Si at 1.60 Å, 1 Ti at 1.96 Å, 1 K at 2.73 Å, 1 Na at 3.03 Å
O ×1 at 0.7792 0.1814 0.7810; neighbours 1 Si at 1.61 Å, 1 Ti at 1.95 Å, 1 K at 2.74 Å, 1 Na at 2.92 Å
O ×1 at 0.3893 0.4048 0.1136; neighbours 1 H at 0.96 Å, 3 Fe at 2.03–2.21 Å
O ×1 at 0.6245 0.5928 0.8944; neighbours 1 H at 0.97 Å, 3 Fe at 2.03–2.20 Å
O ×1 at 0.2550 0.1675 0.8304; neighbours 1 Si at 1.60 Å, 1 Ti at 1.94 Å, 1 Na at 2.33 Å, 1 K at 2.84 Å
O ×1 at 0.7566 0.8361 0.1672; neighbours 1 Si at 1.59 Å, 1 Ti at 1.95 Å, 1 Na at 2.32 Å, 1 K at 2.85 Å
O ×1 at 0.8210 0.4070 0.2504; neighbours 1 Si at 1.62 Å, 3 Fe at 2.10–2.25 Å
O ×1 at 0.1822 0.5879 0.7453; neighbours 1 Si at 1.62 Å, 3 Fe at 2.10–2.18 Å
O ×1 at 0.1812 0.1919 0.6100; neighbours 2 Si at 1.61–1.65 Å, 1 K at 3.01 Å
O ×1 at 0.8206 0.8049 0.3913; neighbours 2 Si at 1.61–1.66 Å, 1 K at 3.05 Å
O ×1 at 0.4968 0.0007 0.0012; neighbours 2 Ti at 1.73–2.04 Å, 2 Na at 2.65–2.69 Å, 2 K at 2.96–3.01 Å
O ×1 at 0.5303 0.2001 0.4199; neighbours 2 Si at 1.63 Å, 1 K at 3.51 Å
O ×1 at 0.4677 0.7981 0.5805; neighbours 2 Si at 1.63 Å, 1 K at 3.53 Å
Volume 635.9 Å³ per formula unit, formation energy -2.483 eV/atom


KFe3H6S2O14 polymorphs (±7 meV/atom)

a) R-3m, 259.5 Å³ per formula unit, relative energy 0 meV/atom; a = 7.267 Å, c = 17.024 Å
   K: 12 O at 2.81–2.94 Å
   Fe: 6 O at 1.97–2.06 Å
   H: 1 O at 0.97 Å
   S: 4 O at 1.46–1.48 Å
   O: 0 to 1 S at 1.46–1.48 Å, 0 to 2 Fe at 1.97–2.06 Å, 0 to 1 K at 2.81–2.94 Å, 0 to 1 H at 0.97 Å
b) P1, 361.1 Å³ per formula unit, relative energy 1110 meV/atom; a = 7.254 Å, b = 7.351 Å, c = 7.644 Å, α = 75.9 °, β = 71.6 °, γ = 70.9 °
   K: 9 O at 2.70–3.45 Å, 1 H at 2.88 Å
   Fe: 5 to 6 O at 1.85–2.56 Å, 0 to 1 S at 2.24 Å
   H: 0 to 1 K at 2.88 Å
   S: 1 to 3 O at 1.49–1.73 Å, 0 to 1 Fe at 2.24 Å
   O: 0 to 1 S at 1.49–1.73 Å, 0 to 2 Fe at 1.85–2.56 Å, 0 to 1 K at 2.70–3.45 Å, 0 to 1 O at 1.38–1.50 Å


KHO polymorphs

a) Cmc2_1, 40.3 Å³ per formula unit, relative energy 0 meV/atom
   K: 7 O at 2.65–3.26 Å
   H: 1 O at 0.97 Å
   O: 1 H at 0.97 Å, 7 K at 2.65–3.26 Å
b) P2_1, 40.4 Å³ per formula unit, relative energy 0 meV/atom
   K: 7 O at 2.65–3.32 Å
   H: 1 O at 0.97 Å
   O: 1 H at 0.97 Å, 7 K at 2.65–3.32 Å
c) P2_1/c, 40.5 Å³ per formula unit, relative energy 0 meV/atom
   K: 7 O at 2.66–3.43 Å
   H: 1 O at 0.97 Å
   O: 1 H at 0.97 Å, 7 K at 2.66–3.43 Å